## Relaxed crystal structures (computed, machine-learned potential, ±0.03 eV per atom)

### Na4MnAl3Si3O16
Space group Ccc2 (No. 37), 108 atoms in the conventional cell
Cell: a = 12.773 Å, b = 12.801 Å, c = 9.125 Å
Na ×8 at 0.7496 0.5277 0.2202
Na ×8 at 0.0295 0.7498 0.2759
Mn ×4 at 0.7500 0.7500 0.0012
Al ×8 at 0.6255 0.3762 0.9952
Al ×4 at 0.0000 0.5000 0.2519
Si ×8 at 0.8762 0.3748 0.0011
Si ×4 at 0.5000 0.5000 0.2444
O ×8 at 0.8976 0.2534 0.0404
O ×8 at 0.9023 0.4416 0.1475
O ×8 at 0.5928 0.4512 0.1460
O ×8 at 0.9474 0.9072 0.3402
O ×8 at 0.9487 0.5977 0.3619
O ×8 at 0.6799 0.3258 0.3997
O ×8 at 0.7564 0.5996 0.4560
O ×8 at 0.8260 0.3200 0.6031
Volume 373.0 Å³ per formula unit, formation energy -74.23 eV per formula unit

### K2AuSbI6
Space group Fm-3m (No. 225), 40 atoms in the conventional cell
Cell: a = 11.696 Å
K ×8 at 0.7500 0.7500 0.7500
Sb ×4 at 0.5000 0.5000 0.0000
Au ×4 at 0.0000 0.5000 0.0000
I ×24 at 0.2537 0.0000 0.0000
Volume 400.0 Å³ per formula unit, formation energy -6.96 eV per formula unit
Same arrangement of atoms: Cs2AuSbCl6, Ba2HgUO6, Cs2NaMoF6, Rb2TlHgBr6

## Relaxed crystal structures (±0.05 eV/atom)

### Li9V8F48
Space group P1 (No. 1), 65 atoms in the conventional cell
Cell: a = 9.328 Å, b = 9.827 Å, c = 10.696 Å, α = 62.76 °, β = 64.54 °, γ = 89.89 °
Li: neighbours 4 to 6 F at 1.83–2.36 Å
V: neighbours 6 F at 1.69–1.97 Å
F: neighbours 1 V at 1.69–1.97 Å, 0 to 3 Li at 1.83–2.36 Å
Volume 763.6 Å³ per formula unit, formation energy -2.808 eV/atom

### Y3Ni4B4C3
Space group I4/mmm (No. 139), 28 atoms in the conventional cell
Cell: a = 3.554 Å, c = 25.459 Å
Y ×4 at 0.0000 0.0000 0.7006; neighbours 5 C at 2.43–2.51 Å, 4 B at 2.88 Å, 4 Ni at 3.11 Å, 8 Y at 3.55 Å
Y ×2 at 0.0000 0.0000 0.0000; neighbours 4 C at 2.51 Å, 8 B at 2.92 Å, 8 Ni at 3.11 Å, 4 Y at 3.55 Å
Ni ×8 at 0.0000 0.5000 0.8995; neighbours 4 B at 2.08–2.12 Å, 4 Ni at 2.51 Å, 4 Y at 3.11 Å
B ×4 at 0.0000 0.0000 0.8544; neighbours 1 C at 1.48 Å, 4 Ni at 2.12 Å, 4 Y at 2.88 Å
B ×4 at 0.0000 0.0000 0.5584; neighbours 1 C at 1.49 Å, 4 Ni at 2.08 Å, 4 Y at 2.92 Å
C ×4 at 0.0000 0.0000 0.7962; neighbours 1 B at 1.48 Å, 5 Y at 2.43–2.51 Å
C ×2 at 0.5000 0.5000 0.0000; neighbours 2 B at 1.49 Å, 4 Y at 2.51 Å
Volume 160.7 Å³ per formula unit, formation energy -0.573 eV/atom

### Na6RuN4
Space group P4_2/nmc (No. 137), 22 atoms in the conventional cell, origin choice 2
Cell: a = 7.410 Å, c = 5.751 Å
Na ×4 at 0.2500 0.2500 0.3906; neighbours 4 N at 2.35–2.75 Å
Na ×8 at 0.4567 0.9567 0.2500; neighbours 4 N at 2.43–2.45 Å
Ru ×2 at 0.7500 0.2500 0.2500; neighbours 4 N at 1.90 Å
N ×8 at 0.5311 0.2500 0.0783; neighbours 1 Ru at 1.90 Å, 6 Na at 2.35–2.75 Å
Volume 157.9 Å³ per formula unit, formation energy 0.150 eV/atom
Same arrangement of atoms: Na6MoN4, Na6TeN4, Li6N4S, Li6N4Se

### BeH10N3F3
Space group P2_12_12_1 (No. 19), 68 atoms in the conventional cell
Cell: a = 6.546 Å, b = 8.046 Å, c = 10.691 Å
Be ×4 at 0.4524 0.8573 0.6071; neighbours 3 F at 1.54 Å, 1 N at 1.76 Å
H ×4 at 0.3096 0.6095 0.5405; neighbours 1 N at 1.02 Å
H ×4 at 0.5566 0.6055 0.5175; neighbours 1 N at 1.02 Å
H ×4 at 0.4576 0.5695 0.6571; neighbours 1 N at 1.02 Å
H ×4 at 0.6857 0.1642 0.5416; neighbours 1 N at 1.02 Å
H ×4 at 0.7862 0.3515 0.5301; neighbours 1 N at 1.01 Å
H ×4 at 0.6241 0.3078 0.6422; neighbours 1 N at 1.02 Å
H ×4 at 0.9490 0.2171 0.6970; neighbours 1 N at 1.05 Å
H ×4 at 0.1812 0.2711 0.7602; neighbours 1 N at 1.03 Å
H ×4 at 0.1398 0.0775 0.7093; neighbours 1 N at 1.03 Å
H ×4 at 0.0236 0.1447 0.8396; neighbours 1 N at 1.03 Å
N ×4 at 0.4465 0.6418 0.5791; neighbours 3 H at 1.02 Å, 1 Be at 1.76 Å
N ×4 at 0.7420 0.2618 0.5911; neighbours 3 H at 1.01 Å
N ×4 at 0.0733 0.1789 0.7522; neighbours 4 H at 1.03–1.05 Å
F ×4 at 0.5901 0.8910 0.7206; neighbours 1 Be at 1.54 Å
F ×4 at 0.2315 0.9154 0.6287; neighbours 1 Be at 1.54 Å
F ×4 at 0.5357 0.9411 0.4877; neighbours 1 Be at 1.54 Å
Volume 140.8 Å³ per formula unit, formation energy -1.133 eV/atom

### K2PtO6
Space group R-3 (No. 148), 27 atoms in the conventional cell
Cell: a = 6.408 Å, c = 9.259 Å
K ×6 at 0.6667 0.3333 0.6837; neighbours 12 O at 2.62–3.17 Å
Pt ×3 at 0.3333 0.6667 0.6667; neighbours 6 O at 2.03 Å
O ×18 at 0.2845 0.3898 0.7957; neighbours 1 O at 1.48 Å, 1 Pt at 2.03 Å, 4 K at 2.62–3.17 Å
Volume 109.7 Å³ per formula unit, formation energy -0.760 eV/atom

### Na10Y6Ta2Si7S5O48
Space group P1 (No. 1), 234 atoms in the conventional cell
Cell: a = 9.021 Å, b = 15.775 Å, c = 22.530 Å, α = 89.79 °, β = 89.99 °, γ = 89.96 °
Na: neighbours 4 to 8 O at 2.25–3.05 Å
Y: neighbours 6 to 8 O at 2.07–3.13 Å
Ta: neighbours 6 O at 1.86–2.24 Å
Si: neighbours 4 O at 1.58–1.71 Å
S: neighbours 4 O at 1.44–1.51 Å
O: neighbours 0 to 1 Si at 1.58–1.71 Å, 0 to 2 Y at 2.07–3.13 Å, 0 to 3 Na at 2.25–3.05 Å, 0 to 1 S at 1.44–1.51 Å, 0 to 1 Ta at 1.86–2.24 Å
Volume 1068.7 Å³ per formula unit, formation energy -2.771 eV/atom

### TiI3
Space group Pmmn (No. 59), 16 atoms in the conventional cell, origin choice 2
Cell: a = 6.442 Å, b = 12.189 Å, c = 7.049 Å
Ti ×4 at 0.9744 0.7500 0.2542; neighbours 6 I at 2.73–2.84 Å, 1 Ti at 2.89 Å
I ×4 at 0.7500 0.5856 0.0896; neighbours 2 Ti at 2.73 Å
I ×4 at 0.7500 0.0929 0.5897; neighbours 2 Ti at 2.83 Å
I ×2 at 0.7500 0.7500 0.5824; neighbours 2 Ti at 2.73 Å
I ×2 at 0.7500 0.2500 0.0596; neighbours 2 Ti at 2.84 Å
Volume 138.4 Å³ per formula unit, formation energy -0.934 eV/atom

### SrCo2As2O8
Space group P-1 (No. 2), 26 atoms in the conventional cell
Cell: a = 5.412 Å, b = 6.955 Å, c = 9.709 Å, α = 110.91 °, β = 100.31 °, γ = 97.13 °
Sr ×2 at 0.6652 0.7835 0.5257; neighbours 7 O at 2.36–2.78 Å
Co ×2 at 0.5750 0.6839 0.9061; neighbours 5 O at 1.73–2.14 Å
Co ×2 at 0.1650 0.8655 0.0726; neighbours 6 O at 1.76–2.18 Å
As ×2 at 0.9539 0.4214 0.7345; neighbours 4 O at 1.67–1.72 Å
As ×2 at 0.2290 0.8851 0.7311; neighbours 3 O at 1.68–1.89 Å
O ×2 at 0.6105 0.2986 0.9634; neighbours 2 Co at 1.73–1.76 Å
O ×2 at 0.7342 0.5302 0.2694; neighbours 1 As at 1.69 Å, 1 Co at 2.11 Å, 1 Sr at 2.61 Å
O ×2 at 0.7619 0.4451 0.5885; neighbours 1 As at 1.67 Å, 2 Sr at 2.45–2.72 Å
O ×2 at 0.5581 0.8643 0.7963; neighbours 1 As at 1.82 Å, 2 Co at 1.92–2.08 Å, 1 Sr at 2.67 Å
O ×2 at 0.1296 0.8184 0.2620; neighbours 1 As at 1.69 Å, 1 Co at 2.02 Å, 1 Sr at 2.74 Å
O ×2 at 0.1018 0.3938 0.1068; neighbours 1 As at 1.72 Å, 2 Co at 1.91–2.14 Å
O ×2 at 0.8274 0.9621 0.0762; neighbours 1 As at 1.89 Å, 3 Co at 2.03–2.18 Å
O ×2 at 0.3055 0.0188 0.6261; neighbours 1 As at 1.68 Å, 2 Sr at 2.36–2.78 Å
Volume 164.4 Å³ per formula unit, formation energy -1.601 eV/atom